XN3O9, X = Eu, Gd, Tb, Dy, Ho, Er and Tm, space group P2_1/c (No. 14) (computed, ±0.03 eV/atom)

EuN3O9: a 10.981 Å; b 6.203 Å; c 9.722 Å; β 93.1 °; X–O distance 2.38 Å; formation energy -0.926 eV/atom. GdN3O9: a 10.953 Å; b 6.173 Å; c 9.662 Å; β 93.1 °; X–O distance 2.37 Å; formation energy -0.997 eV/atom. TbN3O9: a 10.937 Å; b 6.144 Å; c 9.619 Å; β 93.0 °; X–O distance 2.35 Å; formation energy -1.000 eV/atom. DyN3O9: a 10.924 Å; b 6.116 Å; c 9.575 Å; β 93.0 °; X–O distance 2.34 Å; formation energy -1.007 eV/atom. HoN3O9: a 10.912 Å; b 6.092 Å; c 9.543 Å; β 92.9 °; X–O distance 2.33 Å; formation energy -1.008 eV/atom. ErN3O9: a 10.906 Å; b 6.070 Å; c 9.508 Å; β 92.9 °; X–O distance 2.32 Å; formation energy -1.009 eV/atom. TmN3O9: a 10.911 Å; b 6.046 Å; c 9.474 Å; β 92.7 °; X–O distance 2.30 Å; formation energy -1.003 eV/atom.